# Relaxed crystal structures (calculated, ±0.04 eV per atom)

### ThPS
Space group P4/nmm (No. 129), 6 atoms in the conventional cell, origin choice 2
Cell: a = 3.930 Å, c = 8.161 Å
Th ×2 at 0.7500 0.7500 0.2670; neighbours 5 S at 2.90–2.97 Å, 4 P at 2.93 Å
P ×2 at 0.2500 0.7500 0.0000; neighbours 4 Th at 2.93 Å
S ×2 at 0.7500 0.7500 0.6308; neighbours 5 Th at 2.90–2.97 Å
Volume 63.0 Å³ per formula unit, formation energy -5.31 eV per formula unit
Same arrangement of atoms: ThAsSe

### TiP2S6
Space group Fdd2 (No. 43), 72 atoms in the conventional cell
Cell: a = 7.479 Å, b = 11.124 Å, c = 20.893 Å
Ti ×8 at 0.7500 0.2500 0.1497; neighbours 6 S at 2.43 Å
P ×16 at 0.8628 0.1874 0.3116; neighbours 3 S at 2.01–2.03 Å, 1 P at 2.19 Å
S ×16 at 0.5100 0.2297 0.0711; neighbours 1 P at 2.02 Å, 1 Ti at 2.44 Å
S ×16 at 0.4879 0.7287 0.2284; neighbours 1 P at 2.03 Å, 1 Ti at 2.43 Å
S ×16 at 0.4800 0.2829 0.3880; neighbours 1 P at 2.01 Å, 1 Ti at 2.43 Å
Volume 217.3 Å³ per formula unit, formation energy -5.79 eV per formula unit

### TlTiPS5
Space group P-1 (No. 2), 16 atoms in the conventional cell
Cell: a = 6.191 Å, b = 7.012 Å, c = 8.993 Å, α = 106.51 °, β = 97.76 °, γ = 91.53 °
Ti ×2 at 0.5026 0.2773 0.0020; neighbours 6 S at 2.29–2.60 Å
Tl ×2 at 0.7295 0.6869 0.4517; neighbours 7 S at 3.14–3.52 Å
P ×2 at 0.2781 0.8973 0.7272; neighbours 4 S at 1.98–2.08 Å
S ×2 at 0.1534 0.6920 0.8215; neighbours 1 P at 2.05 Å, 1 Ti at 2.44 Å, 1 Tl at 3.24 Å
S ×2 at 0.3277 0.5443 0.1320; neighbours 2 Ti at 2.29 Å, 1 Tl at 3.43 Å
S ×2 at 0.3946 0.0608 0.1748; neighbours 1 P at 2.08 Å, 2 Ti at 2.59 Å, 1 Tl at 3.52 Å
S ×2 at 0.1570 0.1650 0.8291; neighbours 1 P at 2.05 Å, 1 Ti at 2.44 Å, 1 Tl at 3.14 Å
S ×2 at 0.7698 0.1828 0.5050; neighbours 1 P at 1.98 Å, 3 Tl at 3.15–3.37 Å
Volume 185.0 Å³ per formula unit, formation energy -6.34 eV per formula unit

### Tl3Ti2P5S18
Space group Cc (No. 9), 112 atoms in the conventional cell
Cell: a = 22.547 Å, b = 6.009 Å, c = 20.204 Å, β = 105.48 °
Ti ×4 at 0.1173 0.7443 0.3712; neighbours 6 S at 2.41–2.46 Å
Ti ×4 at 0.3830 0.2412 0.1292; neighbours 6 S at 2.41–2.46 Å
Tl ×4 at 0.3433 0.3793 0.3250; neighbours 8 S at 3.12–3.57 Å
Tl ×4 at 0.1546 0.8808 0.1734; neighbours 8 S at 3.14–3.57 Å
Tl ×4 at 0.4921 0.4233 0.4917; neighbours 6 S at 3.15–3.49 Å
P ×4 at 0.0001 0.7485 0.2498; neighbours 4 S at 2.04 Å
P ×4 at 0.1224 0.5745 0.5178; neighbours 4 S at 1.96–2.13 Å
P ×4 at 0.3784 0.0723 0.9830; neighbours 4 S at 1.96–2.13 Å
P ×4 at 0.2442 0.9058 0.3573; neighbours 4 S at 1.97–2.12 Å
P ×4 at 0.2562 0.4031 0.1433; neighbours 4 S at 1.97–2.12 Å
S ×4 at 0.0189 0.9448 0.3353; neighbours 1 P at 2.04 Å, 1 Ti at 2.46 Å, 1 Tl at 3.37 Å
S ×4 at 0.4815 0.4371 0.1629; neighbours 1 P at 2.04 Å, 1 Ti at 2.44 Å
S ×4 at 0.2898 0.9042 0.2869; neighbours 1 P at 1.97 Å, 3 Tl at 3.12–3.39 Å
S ×4 at 0.2108 0.4052 0.2138; neighbours 1 P at 1.97 Å, 3 Tl at 3.14–3.41 Å
S ×4 at 0.0706 0.5439 0.5813; neighbours 1 P at 1.96 Å, 2 Tl at 3.15–3.42 Å
S ×4 at 0.4312 0.0426 0.9205; neighbours 1 P at 1.96 Å, 2 Tl at 3.28–3.47 Å
S ×4 at 0.2192 0.5986 0.3835; neighbours 1 P at 2.04 Å, 1 Ti at 2.41 Å, 1 Tl at 3.57 Å
S ×4 at 0.2809 0.0946 0.1180; neighbours 1 P at 2.04 Å, 1 Ti at 2.42 Å, 1 Tl at 3.57 Å
S ×4 at 0.0925 0.4143 0.4257; neighbours 1 P at 2.04 Å, 1 Ti at 2.41 Å
S ×4 at 0.4076 0.9093 0.0747; neighbours 1 P at 2.04 Å, 1 Ti at 2.41 Å, 1 Tl at 3.49 Å
S ×4 at 0.3382 0.5696 0.1666; neighbours 1 P at 2.04 Å, 1 Ti at 2.43 Å, 1 Tl at 3.37 Å
S ×4 at 0.1623 0.0724 0.3336; neighbours 1 P at 2.04 Å, 1 Ti at 2.43 Å, 1 Tl at 3.40 Å
S ×4 at 0.1338 0.8943 0.4882; neighbours 1 P at 2.05 Å, 1 Ti at 2.46 Å, 1 Tl at 3.22 Å
S ×4 at 0.3640 0.3894 0.0122; neighbours 1 P at 2.05 Å, 1 Ti at 2.46 Å, 1 Tl at 3.23 Å
S ×4 at 0.2904 0.0827 0.4471; neighbours 2 P at 2.12 Å, 1 Tl at 3.50 Å
S ×4 at 0.2103 0.5787 0.0531; neighbours 2 P at 2.12 Å, 1 Tl at 3.52 Å
S ×4 at 0.4235 0.0570 0.2391; neighbours 1 P at 2.04 Å, 1 Ti at 2.43 Å, 1 Tl at 3.42 Å
S ×4 at 0.0769 0.5569 0.2618; neighbours 1 P at 2.04 Å, 1 Ti at 2.43 Å, 1 Tl at 3.42 Å
Volume 659.6 Å³ per formula unit, formation energy -16.49 eV per formula unit

### Tl2PS3
Space group Pbca (No. 61), 96 atoms in the conventional cell
Cell: a = 11.340 Å, b = 16.338 Å, c = 13.175 Å
Tl ×8 at 0.6141 0.5657 0.9444; neighbours 7 S at 3.13–3.29 Å
Tl ×8 at 0.6546 0.8057 0.7419; neighbours 5 S at 2.97–3.59 Å
Tl ×8 at 0.3967 0.9516 0.8336; neighbours 6 S at 2.94–3.53 Å
Tl ×8 at 0.5761 0.1837 0.9383; neighbours 6 S at 3.06–3.59 Å
P ×8 at 0.2922 0.6246 0.8485; neighbours 3 S at 2.01–2.04 Å, 1 P at 2.23 Å
P ×8 at 0.7551 0.3686 0.9876; neighbours 3 S at 2.02 Å, 1 P at 2.23 Å
S ×8 at 0.6018 0.3708 0.9085; neighbours 1 P at 2.03 Å, 4 Tl at 3.10–3.45 Å
S ×8 at 0.3700 0.1258 0.7811; neighbours 1 P at 2.04 Å, 4 Tl at 2.94–3.26 Å
S ×8 at 0.3841 0.7264 0.8153; neighbours 1 P at 2.01 Å, 4 Tl at 3.00–3.59 Å
S ×8 at 0.6587 0.7608 0.9700; neighbours 1 P at 2.03 Å, 4 Tl at 3.06–3.29 Å
S ×8 at 0.3756 0.5170 0.8297; neighbours 1 P at 2.01 Å, 5 Tl at 3.20–3.59 Å
S ×8 at 0.6416 0.9664 0.9587; neighbours 1 P at 2.02 Å, 3 Tl at 3.08–3.24 Å
Volume 152.6 Å³ per formula unit, formation energy -2.56 eV per formula unit

### TlPS3
Space group Immm (No. 71), 20 atoms in the conventional cell
Cell: a = 6.863 Å, b = 7.871 Å, c = 8.892 Å
Tl ×4 at 0.0000 0.7647 0.5000; neighbours 10 S at 3.30–3.58 Å
P ×4 at 0.5000 0.0000 0.3354; neighbours 4 S at 1.97–2.13 Å
S ×8 at 0.7556 0.5000 0.7182; neighbours 1 P at 1.97 Å, 4 Tl at 3.30–3.58 Å
S ×4 at 0.5000 0.8034 0.5000; neighbours 2 P at 2.13 Å, 2 Tl at 3.44 Å
Volume 120.1 Å³ per formula unit, formation energy -1.87 eV per formula unit

### Tl2YP2S7
Space group C2/c (No. 15), 96 atoms in the conventional cell
Cell: a = 22.759 Å, b = 6.596 Å, c = 18.441 Å, β = 121.06 °
Y ×8 at 0.8406 0.0499 0.2612; neighbours 8 S at 2.76–3.68 Å
Tl ×8 at 0.8185 0.0093 0.4750; neighbours 6 S at 3.04–3.59 Å
Tl ×8 at 0.5103 0.0356 0.3786; neighbours 9 S at 3.21–3.53 Å
P ×8 at 0.6657 0.0102 0.1381; neighbours 4 S at 2.03–2.06 Å
P ×8 at 0.4499 0.5335 0.1910; neighbours 3 S at 2.00–2.03 Å, 1 P at 2.19 Å
S ×8 at 0.6074 0.2654 0.1067; neighbours 1 P at 2.03 Å, 1 Y at 2.81 Å, 2 Tl at 3.21 Å
S ×8 at 0.4016 0.7871 0.1953; neighbours 1 P at 2.03 Å, 1 Y at 2.76 Å, 2 Tl at 3.37–3.41 Å
S ×8 at 0.8999 0.2714 0.4129; neighbours 1 P at 2.04 Å, 1 Y at 2.81 Å, 3 Tl at 3.15–3.53 Å
S ×8 at 0.6013 0.2882 0.3041; neighbours 1 P at 2.02 Å, 1 Y at 2.80 Å, 2 Tl at 3.43–3.45 Å
S ×8 at 0.7318 0.0225 0.0954; neighbours 1 P at 2.03 Å, 1 Y at 2.78 Å, 2 Tl at 3.43–3.59 Å
S ×8 at 0.7782 0.4559 0.2337; neighbours 1 P at 2.06 Å, 2 Y at 2.82–2.95 Å, 1 Tl at 3.32 Å
S ×8 at 0.4718 0.5307 0.0992; neighbours 1 P at 2.00 Å, 3 Tl at 3.04–3.36 Å, 1 Y at 3.68 Å
Volume 296.4 Å³ per formula unit, formation energy -10.37 eV per formula unit

### UP4S12
Space group I4_1/a (No. 88), 68 atoms in the conventional cell, origin choice 2
Cell: a = 12.848 Å, c = 9.840 Å
U ×4 at 0.5000 0.2500 0.8750; neighbours 8 S at 2.81–2.87 Å
P ×16 at 0.5056 0.4334 0.6190; neighbours 4 S at 1.99–2.12 Å
S ×16 at 0.6682 0.3161 0.3235; neighbours 2 P at 2.11 Å
S ×16 at 0.6189 0.3308 0.6518; neighbours 1 P at 1.99 Å, 1 U at 2.87 Å
S ×16 at 0.8190 0.1549 0.5230; neighbours 1 P at 1.99 Å, 1 U at 2.81 Å
Volume 406.0 Å³ per formula unit, formation energy -9.27 eV per formula unit